Relaxed crystal structure (calculated, machine-learned potential, ±3 kJ/mol per atom)

### K3ScMo3O12
Space group Pbcm (No. 57), 76 atoms in the conventional cell
Cell: a = 9.331 Å, b = 10.838 Å, c = 13.610 Å
K ×4 at 0.9715 0.0130 0.7500; neighbours 7 O at 2.74–3.35 Å
K ×4 at 0.0423 0.7500 0.5000; neighbours 6 O at 2.64–3.05 Å
K ×4 at 0.6777 0.7746 0.2500; neighbours 9 O at 2.63–3.52 Å
Sc ×4 at 0.5640 0.2500 0.0000; neighbours 6 O at 2.06–2.11 Å
Mo ×4 at 0.6835 0.3322 0.7500; neighbours 4 O at 1.73–1.79 Å
Mo ×8 at 0.2474 0.0477 0.4941; neighbours 4 O at 1.74–1.80 Å
O ×8 at 0.1917 0.3832 0.8847; neighbours 1 Mo at 1.75 Å, 3 K at 2.77–3.05 Å
O ×8 at 0.1083 0.0685 0.5777; neighbours 1 Mo at 1.74 Å, 3 K at 2.64–3.52 Å
O ×4 at 0.1571 0.7519 0.2500; neighbours 1 Mo at 1.74 Å, 2 K at 2.82–3.35 Å
O ×8 at 0.5718 0.2014 0.1463; neighbours 1 Mo at 1.79 Å, 1 Sc at 2.06 Å, 1 K at 2.84 Å
O ×4 at 0.7282 0.0129 0.2500; neighbours 1 Mo at 1.73 Å, 2 K at 2.63–2.82 Å
O ×8 at 0.4036 0.3759 0.4615; neighbours 1 Mo at 1.78 Å, 1 Sc at 2.09 Å, 1 K at 3.17 Å
O ×8 at 0.7230 0.1149 0.5237; neighbours 1 Mo at 1.80 Å, 1 Sc at 2.11 Å, 1 K at 2.65 Å
Volume 344.1 Å³ per formula unit, formation energy -4411 kJ/mol

---

Relaxed crystal structures (±0.9 kcal/mol per atom)

KScMo2O8
Space group P-3m1 (No. 164), 12 atoms in the conventional cell
Cell: a = 5.773 Å, c = 7.076 Å
K ×1 at 0.0000 0.0000 0.5000
Sc ×1 at 0.0000 0.0000 0.0000
Mo ×2 at 0.3333 0.6667 0.2591
O ×6 at 0.3296 0.1648 0.8205
O ×2 at 0.3333 0.6667 0.5020
Volume 204.2 Å³ per formula unit, formation energy -694 kcal/mol
Same arrangement of atoms: RbInMo2O8, RbFeMo2O8, RbLuW2O8, KFeMo2O8

K4Mo6Se2O33
Space group P1 (No. 1), 45 atoms in the conventional cell
Cell: a = 8.196 Å, b = 9.968 Å, c = 9.982 Å, α = 65.89 °, β = 78.64 °, γ = 77.14 °
K ×1 at 0.5257 0.7125 0.2914
K ×1 at 0.4653 0.2813 0.7183
K ×1 at 0.0511 0.1394 0.1110
K ×1 at 0.9378 0.8864 0.8676
Mo ×1 at 0.6808 0.8987 0.5651
Mo ×1 at 0.6781 0.5671 0.9200
Mo ×1 at 0.3149 0.0893 0.4292
Mo ×1 at 0.3119 0.4398 0.0917
Mo ×1 at 0.3589 0.6974 0.7007
Mo ×1 at 0.6338 0.2950 0.3062
Se ×1 at 0.4123 0.9037 0.8859
Se ×1 at 0.5784 0.1070 0.1029
O ×1 at 0.1410 0.0664 0.3782
O ×1 at 0.1393 0.3967 0.0576
O ×1 at 0.8595 0.9255 0.6053
O ×1 at 0.8427 0.6233 0.9511
O ×1 at 0.5832 0.1005 0.4478
O ×1 at 0.5793 0.4532 0.1178
O ×1 at 0.4094 0.8860 0.5458
O ×1 at 0.4139 0.5531 0.8953
O ×1 at 0.6817 0.0094 0.0096
O ×1 at 0.3075 0.0173 0.9617
O ×1 at 0.4603 0.0060 0.2467
O ×1 at 0.4601 0.2565 0.0013
O ×1 at 0.5406 0.9922 0.7425
O ×1 at 0.5196 0.7561 0.0005
O ×1 at 0.3739 0.2762 0.2740
O ×1 at 0.6194 0.7200 0.7298
O ×1 at 0.7143 0.1623 0.1636
O ×1 at 0.2772 0.8456 0.8270
O ×1 at 0.0253 0.2467 0.7666
O ×1 at 0.0886 0.8167 0.2775
O ×1 at 0.1509 0.7391 0.3896
O ×1 at 0.0861 0.3659 0.6958
O ×1 at 0.9124 0.2244 0.7112
O ×1 at 0.8744 0.5854 0.2776
O ×1 at 0.5503 0.3945 0.4158
O ×1 at 0.4455 0.5877 0.6014
O ×1 at 0.8440 0.2839 0.2978
O ×1 at 0.1494 0.7022 0.7124
O ×1 at 0.2377 0.1540 0.5660
O ×1 at 0.2312 0.5773 0.1553
O ×1 at 0.7495 0.8260 0.4332
O ×1 at 0.7711 0.4251 0.8653
O ×1 at 0.9351 0.5097 0.3910
Volume 720.5 Å³ per formula unit, formation energy -1582 kcal/mol

K2MoSe2O11
Space group P2_1/c (No. 14), 64 atoms in the conventional cell
Cell: a = 10.632 Å, b = 12.022 Å, c = 9.220 Å, β = 110.07 °
K ×4 at 0.8008 0.1377 0.6098
K ×4 at 0.7423 0.8589 0.9449
Mo ×4 at 0.4306 0.8485 0.1427
Se ×4 at 0.5851 0.8730 0.5139
Se ×4 at 0.3355 0.8839 0.7730
O ×4 at 0.4434 0.2074 0.6537
O ×4 at 0.7141 0.2451 0.3087
O ×4 at 0.7123 0.3604 0.5613
O ×4 at 0.4469 0.1009 0.9203
O ×4 at 0.4612 0.8191 0.5712
O ×4 at 0.6196 0.0401 0.7716
O ×4 at 0.7259 0.8204 0.6306
O ×4 at 0.7848 0.0379 0.3384
O ×4 at 0.0083 0.9807 0.8366
O ×4 at 0.0057 0.1160 0.1386
O ×4 at 0.1500 0.1639 0.7049
Volume 276.7 Å³ per formula unit, formation energy -419 kcal/mol

K4Mo6Se25O
Space group Cm (No. 8), 72 atoms in the conventional cell
Cell: a = 11.948 Å, b = 16.645 Å, c = 11.399 Å, β = 120.35 °
K ×4 at 0.3504 0.1709 0.6137
K ×4 at 0.3538 0.1694 0.1188
Mo ×2 at 0.9984 0.0000 0.4900
Mo ×2 at 0.0029 0.0000 0.0093
Mo ×4 at 0.7761 0.9205 0.3685
Mo ×4 at 0.7697 0.9167 0.8825
Se ×2 at 0.1958 0.0000 0.9670
Se ×2 at 0.1960 0.0000 0.4528
Se ×4 at 0.4942 0.3447 0.4568
Se ×4 at 0.4917 0.3435 0.9814
Se ×4 at 0.6773 0.8160 0.6829
Se ×4 at 0.6827 0.8196 0.1684
Se ×2 at 0.6509 0.0000 0.4559
Se ×2 at 0.6528 0.0000 0.9757
Se ×4 at 0.6523 0.7874 0.3511
Se ×4 at 0.6436 0.7838 0.8631
Se ×2 at 0.2483 0.0000 0.1963
Se ×2 at 0.2408 0.0000 0.6798
Se ×2 at 0.5625 0.0000 0.2220
Se ×2 at 0.5585 0.0000 0.7426
Se ×4 at 0.4399 0.3992 0.1332
Se ×4 at 0.4457 0.3945 0.6160
Se ×2 at 0.8503 0.0000 0.7616
O ×2 at 0.8525 0.0000 0.2895
Volume 978.1 Å³ per formula unit, formation energy -513 kcal/mol

KSmMo2O8
Space group Pbcn (No. 60), 48 atoms in the conventional cell
Cell: a = 5.122 Å, b = 17.864 Å, c = 8.055 Å
K ×4 at 0.5000 0.2686 0.2500
Sm ×4 at 0.5000 0.5076 0.2500
Mo ×8 at 0.5185 0.8958 0.0203
O ×8 at 0.6143 0.8076 0.4727
O ×8 at 0.7777 0.6050 0.3440
O ×8 at 0.7538 0.5352 0.0037
O ×8 at 0.7388 0.9038 0.1923
Volume 184.3 Å³ per formula unit, formation energy -704 kcal/mol

KSmMo2O8
Space group C2/c (No. 15), 48 atoms in the conventional cell
Cell: a = 10.644 Å, b = 10.337 Å, c = 7.771 Å, β = 131.21 °
K ×4 at 0.5000 0.6943 0.2500
Sm ×4 at 0.5000 0.2700 0.2500
Mo ×8 at 0.3064 0.9970 0.2586
O ×8 at 0.3109 0.9164 0.0660
O ×8 at 0.7653 0.1570 0.3715
O ×8 at 0.5267 0.1065 0.4733
O ×8 at 0.1269 0.9293 0.1925
Volume 160.8 Å³ per formula unit, formation energy -705 kcal/mol

K2SrTh2Mo6O24
Space group P-1 (No. 2), 70 atoms in the conventional cell
Cell: a = 7.978 Å, b = 8.223 Å, c = 15.873 Å, α = 101.42 °, β = 103.07 °, γ = 96.78 °
K ×2 at 0.7968 0.2751 0.5596
K ×2 at 0.1428 0.4913 0.1610
Sr ×2 at 0.3367 0.3706 0.8413
Th ×2 at 0.6855 0.6903 0.4971
Th ×2 at 0.9472 0.0014 0.8403
Mo ×2 at 0.4782 0.0077 0.6639
Mo ×2 at 0.0853 0.0526 0.6489
Mo ×2 at 0.1437 0.6771 0.6668
Mo ×2 at 0.5411 0.6342 0.6843
Mo ×2 at 0.3912 0.1634 0.0199
Mo ×2 at 0.7740 0.2478 0.0013
O ×2 at 0.2772 0.5539 0.5963
O ×2 at 0.4115 0.7935 0.7281
O ×2 at 0.3486 0.1183 0.7291
O ×2 at 0.0861 0.8705 0.7311
O ×2 at 0.4806 0.1341 0.5852
O ×2 at 0.0377 0.1790 0.7459
O ×2 at 0.8756 0.2565 0.9123
O ×2 at 0.5888 0.4990 0.5827
O ×2 at 0.8727 0.9518 0.5861
O ×2 at 0.9506 0.1758 0.0764
O ×2 at 0.5027 0.4720 0.7360
O ×2 at 0.2088 0.8848 0.5990
O ×2 at 0.5307 0.8062 0.5937
O ×2 at 0.6177 0.1092 0.0605
O ×2 at 0.1330 0.2091 0.5913
O ×2 at 0.2131 0.1599 0.9227
O ×2 at 0.8112 0.4545 0.0616
O ×2 at 0.1320 0.5479 0.7389
O ×2 at 0.7532 0.7378 0.7453
O ×2 at 0.5421 0.2402 0.9379
O ×2 at 0.6827 0.0650 0.7388
O ×2 at 0.4149 0.3659 0.0825
O ×2 at 0.2722 0.0386 0.0768
O ×2 at 0.9441 0.6138 0.5825
Volume 489.9 Å³ per formula unit, formation energy -2058 kcal/mol

KTbMo2O8
Space group Pbcn (No. 60), 48 atoms in the conventional cell
Cell: a = 5.082 Å, b = 18.038 Å, c = 7.939 Å
K ×4 at 0.0000 0.2291 0.7500
Tb ×4 at 0.0000 0.9940 0.7500
Mo ×8 at 0.0199 0.6025 0.5168
O ×8 at 0.1117 0.6901 0.9771
O ×8 at 0.2721 0.8978 0.8391
O ×8 at 0.2516 0.9658 0.5044
O ×8 at 0.2407 0.5952 0.6917
Volume 181.9 Å³ per formula unit, formation energy -707 kcal/mol